Polymorphs of Y5O4F7 (computed, from a machine-learned potential, ±10 kJ/mol)

A) Pc, 249.9 Å³ per formula unit, relative energy 289.1 kJ/mol
   Y: 1 to 4 F at 2.13–2.43 Å, 2 to 5 O at 2.12–2.38 Å
   O: 3 to 4 Y at 2.12–2.38 Å
   F: 2 to 3 Y at 2.13–2.43 Å

B) C2, 204.6 Å³ per formula unit, relative energy 2.6 kJ/mol
   Y: 2 to 4 O at 2.15–2.34 Å, 4 to 6 F at 2.22–3.04 Å
   O: 4 Y at 2.15–2.34 Å
   F: 3 to 4 Y at 2.22–3.04 Å

C) Aea2, 204.6 Å³ per formula unit, relative energy 0.0 kJ/mol
   Y: 2 to 4 O at 2.16–2.33 Å, 4 to 6 F at 2.22–2.84 Å
   O: 4 Y at 2.16–2.33 Å
   F: 3 to 4 Y at 2.22–2.84 Å

D) Pc, 221.7 Å³ per formula unit, relative energy 369.6 kJ/mol
   Y: 2 to 4 O at 2.14–2.79 Å, 3 to 5 F at 2.18–2.99 Å
   O: 4 Y at 2.14–2.79 Å
   F: 2 to 5 Y at 2.18–2.99 Å


Polymorphs of Y5Sb3 (±1.2 kcal/mol)

A) P6_3/mcm, 213.8 Å³ per formula unit, energy above the lowest 0.0 kcal/mol
   Y: 8 Y at 3.13–3.75 Å, 6 Sb at 3.16 Å
   Y: 5 Sb at 3.03–3.37 Å, 10 Y at 3.75–3.83 Å
   Sb: 9 Y at 3.03–3.37 Å

B) Pnma, 219.1 Å³ per formula unit, energy above the lowest 4.3 kcal/mol
   Y: 6 Sb at 3.01–3.52 Å, 12 Y at 3.48–4.61 Å
   Y: 5 Sb at 2.97–3.50 Å, 10 Y at 3.34–4.48 Å
   Y: 5 Sb at 2.97–3.28 Å, 12 Y at 3.42–4.61 Å
   Y: 5 Sb at 3.08–3.14 Å, 10 Y at 3.34–4.63 Å
   Sb: 9 Y at 3.13–3.50 Å
   Sb: 8 Y at 2.97–3.52 Å


Polymorphs of Y6Mn11S20 (±7 meV/atom)

A) R-3m, 758.6 Å³ per formula unit, relative energy 0 meV/atom; a = 3.818 Å, c = 180.246 Å
   Y: 6 S at 2.57–2.87 Å
   Mn: 6 S at 2.63 Å
   S: 0 to 6 Y at 2.57–2.87 Å, 0 to 6 Mn at 2.63 Å

B) P1, 771.5 Å³ per formula unit, relative energy 118 meV/atom; a = 4.961 Å, b = 4.983 Å, c = 32.044 Å, α = 92.7 °, β = 94.1 °, γ = 101.9 °
   Y: 6 S at 2.66–2.84 Å
   Mn: 6 S at 2.51–2.81 Å
   S: 0 to 6 Mn at 2.51–2.81 Å, 0 to 4 Y at 2.66–2.84 Å


Polymorphs of Y6MoO12

a) P-1, 297.9 Å³ per formula unit, energy above the lowest 50 meV/atom; a = 5.888 Å, b = 6.642 Å, c = 8.556 Å, α = 100.7 °, β = 94.8 °, γ = 113.1 °
   Y: 6 to 7 O at 2.11–2.77 Å
   Mo: 6 O at 1.85–2.01 Å
   O: 0 to 1 Mo at 1.85–2.01 Å, 3 to 4 Y at 2.11–2.77 Å

b) P-1, 289.2 Å³ per formula unit, energy above the lowest 0 meV/atom; a = 5.866 Å, b = 6.104 Å, c = 9.079 Å, α = 93.2 °, β = 103.0 °, γ = 112.4 °
   Y: 6 O at 2.08–2.47 Å
   Mo: 6 O at 1.86–1.99 Å
   O: 0 to 1 Mo at 1.86–1.99 Å, 2 to 4 Y at 2.08–2.47 Å


Polymorphs of YAgTe2

A) P3m1, 123.6 Å³ per formula unit, energy above the lowest 31 meV/atom
   Y: 6 Te at 3.02–3.12 Å, 3 Ag at 3.91 Å, 6 Y at 4.42 Å
   Ag: 4 Te at 2.72–2.81 Å, 3 Y at 3.91 Å
   Te: 1 Ag at 2.72 Å, 3 Y at 3.02 Å
   Te: 3 Ag at 2.81 Å, 3 Y at 3.12 Å
B) P-42_1m, 114.8 Å³ per formula unit, energy above the lowest 0 meV/atom
   Y: 6 Te at 3.00–3.11 Å, 4 Ag at 3.65 Å, 2 Y at 4.60 Å
   Ag: 4 Te at 2.87 Å, 4 Y at 3.65 Å
   Te: 2 Ag at 2.87 Å, 3 Y at 3.00–3.11 Å


Polymorphs of YAlO3 (±0.8 kcal/mol)

A) Cmcm, 63.2 Å³ per formula unit, energy above the lowest 9.5 kcal/mol; a = 11.447 Å, b = 6.590 Å, c = 10.052 Å
   Y (0.169, 0.000, 0.500): 8 O at 2.23–2.56 Å
   Y (0.500, 0.000, 0.000): 8 O at 2.23–2.55 Å
   Al (0.136, 0.698, 0.750): 4 O at 1.72–1.77 Å
   Al (0.500, 0.391, 0.250): 4 O at 1.75 Å
   O (0.130, 0.966, 0.750): 2 Al at 1.76 Å, 2 Y at 2.56 Å
   O (0.177, 0.656, 0.912): 1 Al at 1.72 Å, 3 Y at 2.23–2.44 Å
   O (0.500, 0.930, 0.250): 2 Al at 1.77 Å, 2 Y at 2.55 Å
   O (0.500, 0.315, 0.417): 1 Al at 1.75 Å, 3 Y at 2.23–2.43 Å

B) P6_3/mmc, 58.2 Å³ per formula unit, energy above the lowest 13.9 kcal/mol; a = 3.449 Å, c = 11.298 Å
   Y (0.000, 0.000, 0.000): 8 O at 2.24–2.82 Å
   Al (0.333, 0.667, 0.250): 5 O at 1.79–1.99 Å
   O (0.667, 0.333, 0.909): 1 Al at 1.79 Å, 3 Y at 2.24 Å
   O (0.000, 0.000, 0.750): 3 Al at 1.99 Å, 2 Y at 2.82 Å

C) R-3c, 49.8 Å³ per formula unit, energy above the lowest 3.5 kcal/mol; a = 5.241 Å, c = 12.567 Å
   Y (0.333, 0.667, 0.917): 12 O at 2.24–3.00 Å
   Al (0.667, 0.333, 0.333): 6 O at 1.88 Å
   O (0.667, 0.760, 0.083): 2 Al at 1.88 Å, 4 Y at 2.24–3.00 Å

D) Pnma, 50.3 Å³ per formula unit, energy above the lowest 0.0 kcal/mol; a = 5.315 Å, b = 7.337 Å, c = 5.158 Å
   Y (0.945, 0.750, 0.512): 10 O at 2.25–3.10 Å
   Al (0.500, 0.000, 0.500): 6 O at 1.89–1.92 Å
   O (0.294, 0.456, 0.205): 2 Al at 1.90 Å, 3 Y at 2.28–2.56 Å
   O (0.478, 0.250, 0.584): 2 Al at 1.89 Å, 4 Y at 2.25–3.10 Å